Mixtures of solids and their lowest-energy products at 0 K (calculated)

OsO2 + IrO2: no products of lower energy found

2 TmBr3 + Mn = MnBr2 + 2 TmBr2
Formation energies (kcal/mol): TmBr3 -186; Mn 0; MnBr2 -92; TmBr2 -143.
ΔE = 1×(-92) + 2×(-143) − 2×(-186) − 1×(0) = -6 ± 4 kcal/mol

Yb2O3 + WO3: no products of lower energy found


ErCl3 + PmCl3: no products of lower energy found
8 CdBr2 + 7 Ti → 8 Cd + Ti7Br16   -6.27 ± 0.6 eV